# Reactions of solids, 0 K (calculated)

Mg3N2 + 2 NdI3 -> 3 MgI2 + 2 NdN
Formation energies (kJ/mol): Mg3N2 -437.5; NdI3 -593.9; MgI2 -367.5; NdN -304.8.
ΔE = 3×(-367.5) + 2×(-304.8) − 1×(-437.5) − 2×(-593.9) ≈ -87 ± 40 kJ/mol

2 CsCl + CaI2 -> 2 CsI + CaCl2
Formation energies (kJ/mol): CsCl -444; CaI2 -537; CsI -348; CaCl2 -801.
ΔE = 2×(-348) + 1×(-801) − 2×(-444) − 1×(-537) = -72 ± 5 kJ/mol

Li2Te + CdS -> Li2S + CdTe
Formation energies (kJ/mol): Li2Te -348; CdS -155; Li2S -447; CdTe -103.
ΔE = 1×(-447) + 1×(-103) − 1×(-348) − 1×(-155) = -47 ± 14 kJ/mol

3 Rb2Te + 2 LaCl3 -> 6 RbCl + La2Te3
Formation energies (kJ/mol): Rb2Te -339.53; LaCl3 -1075.61; RbCl -436.05; La2Te3 -882.21.
ΔE = 6×(-436.05) + 1×(-882.21) − 3×(-339.53) − 2×(-1075.61) ≈ -329 ± 50 kJ/mol

SrO + CdF2 -> SrF2 + CdO
Formation energies (kJ/mol): SrO -593.2; CdF2 -705.4; SrF2 -1231.9; CdO -256.8.
ΔE = 1×(-1231.9) + 1×(-256.8) − 1×(-593.2) − 1×(-705.4) ≈ -190 ± 8 kJ/mol

3 LiI + AlCl3 -> 3 LiCl + AlI3
Formation energies (kJ/mol): LiI -272; AlCl3 -711; LiCl -410; AlI3 -303.
ΔE = 3×(-410) + 1×(-303) − 3×(-272) − 1×(-711) = -6 ± 7 kJ/mol

Li2Se + CaCl2 -> 2 LiCl + CaSe
Formation energies (kJ/mol): Li2Se -421; CaCl2 -801; LiCl -410; CaSe -447.
ΔE = 2×(-410) + 1×(-447) − 1×(-421) − 1×(-801) = -45 ± 17 kJ/mol

2 Cd3N2 + 3 ZrS2 -> 6 CdS + Zr3N4
Formation energies (kJ/mol): Cd3N2 228.5; ZrS2 -504.4; CdS -154.5; Zr3N4 -1137.0.
ΔE = 6×(-154.5) + 1×(-1137.0) − 2×(228.5) − 3×(-504.4) ≈ -1008 ± 60 kJ/mol

* * *

3 ZnCl2 + 2 NdN -> Zn3N2 + 2 NdCl3   -55 ± 10 kcal/mol
ZrCl4 + HfTe2 -> ZrTe2 + HfCl4   -6 ± 6 kcal/mol
3 Li2O + Y2S3 -> 3 Li2S + Y2O3   -69 ± 7 kcal/mol
Ca3N2 + Al2Se3 -> 3 CaSe + 2 AlN   -252 ± 8 kcal/mol
Y2S3 + 2 LaBr3 -> 2 YBr3 + La2S3   18 ± 7 kcal/mol
2 AgF + SrO -> Ag2O + SrF2   -63 ± 2 kcal/mol